Relaxed crystal structure (calculated, from a machine-learned potential, ±0.03 eV/atom)

### Co6O5F7
Space group P1 (No. 1), 18 atoms in the conventional cell
Cell: a = 4.560 Å, b = 5.518 Å, c = 7.572 Å, α = 86.87 °, β = 87.95 °, γ = 87.98 °
Co ×1 at 0.5280 0.5205 0.0120; neighbours 3 O at 1.77–2.00 Å, 3 F at 2.02–2.14 Å
Co ×1 at 0.4614 0.1756 0.3566; neighbours 3 O at 1.78–2.10 Å, 3 F at 1.99–2.08 Å
Co ×1 at 0.5308 0.8217 0.6418; neighbours 3 O at 1.78–2.08 Å, 3 F at 2.02–2.07 Å
Co ×1 at 0.9927 0.3420 0.6759; neighbours 2 O at 1.78–1.91 Å, 4 F at 2.01–2.05 Å
Co ×1 at 0.9950 0.6570 0.3168; neighbours 3 O at 1.80–1.91 Å, 3 F at 2.02–2.09 Å
Co ×1 at 0.9942 0.9937 0.0006; neighbours 5 F at 1.97–2.07 Å, 1 O at 1.97 Å
O ×1 at 0.8006 0.6985 0.0976; neighbours 3 Co at 1.77–1.97 Å
O ×1 at 0.7043 0.5291 0.7656; neighbours 3 Co at 1.78–2.00 Å
O ×1 at 0.7083 0.8588 0.4296; neighbours 3 Co at 1.78–2.10 Å
O ×1 at 0.2907 0.1378 0.5711; neighbours 3 Co at 1.78–2.08 Å
O ×1 at 0.2926 0.4680 0.2341; neighbours 3 Co at 1.80–1.98 Å
F ×1 at 0.8002 0.3634 0.4347; neighbours 3 Co at 2.01–2.05 Å
F ×1 at 0.7975 0.0355 0.7678; neighbours 3 Co at 2.00–2.02 Å
F ×1 at 0.6893 0.1993 0.1136; neighbours 3 Co at 1.97–2.08 Å
F ×1 at 0.3094 0.8011 0.8848; neighbours 3 Co at 1.97–2.07 Å
F ×1 at 0.2055 0.9634 0.2298; neighbours 3 Co at 1.99–2.04 Å
F ×1 at 0.2043 0.3032 0.9061; neighbours 3 Co at 2.02–2.14 Å
F ×1 at 0.1953 0.6315 0.5613; neighbours 3 Co at 2.01–2.09 Å
Volume 190.0 Å³ per formula unit, formation energy -1.646 eV/atom